# Relaxed crystal structures (calculated, from a machine-learned potential, ±5 kJ/mol per atom)

### LiCuVO4
Space group Imma (No. 74), 28 atoms in the conventional cell
Cell: a = 5.634 Å, b = 5.771 Å, c = 8.683 Å
Li ×4 at 0.2500 0.2500 0.7500; neighbours 6 O at 2.09–2.16 Å
V ×4 at 0.5000 0.7500 0.8854; neighbours 4 O at 1.67–1.80 Å
Cu ×4 at 0.0000 0.0000 0.0000; neighbours 6 O at 1.96–2.38 Å
O ×8 at 0.7361 0.2500 0.5018; neighbours 1 V at 1.80 Å, 2 Cu at 1.96 Å, 1 Li at 2.16 Å
O ×8 at 0.5000 0.5150 0.7738; neighbours 1 V at 1.67 Å, 2 Li at 2.09 Å, 1 Cu at 2.38 Å
Volume 70.6 Å³ per formula unit, formation energy -1345 kJ/mol

### CH6GeI3N
Space group P1 (No. 1), 48 atoms in the conventional cell
Cell: a = 8.496 Å, b = 8.509 Å, c = 12.118 Å, α = 92.66 °, β = 90.80 °, γ = 90.20 °
Ge ×1 at 0.0476 0.9966 0.9640; neighbours 3 I at 2.73–2.77 Å
Ge ×1 at 0.4836 0.5343 0.4602; neighbours 3 I at 2.72–2.76 Å
Ge ×1 at 0.9910 0.0307 0.4618; neighbours 3 I at 2.73–2.76 Å
Ge ×1 at 0.5446 0.4832 0.9609; neighbours 3 I at 2.72–2.78 Å
H ×1 at 0.3636 0.0897 0.2226; neighbours 1 C at 1.09 Å
H ×1 at 0.5378 0.1069 0.3063; neighbours 1 C at 1.09 Å
H ×1 at 0.4899 0.8822 0.1142; neighbours 1 N at 1.03 Å
H ×1 at 0.6534 0.9006 0.1909; neighbours 1 N at 1.02 Å
H ×1 at 0.5972 0.0454 0.1142; neighbours 1 N at 1.03 Å
H ×1 at 0.9037 0.5761 0.3072; neighbours 1 C at 1.09 Å
H ×1 at 0.0433 0.4206 0.3141; neighbours 1 C at 1.09 Å
H ×1 at 0.9711 0.5995 0.1150; neighbours 1 N at 1.03 Å
H ×1 at 0.1004 0.4551 0.1215; neighbours 1 N at 1.03 Å
H ×1 at 0.1306 0.6216 0.1939; neighbours 1 N at 1.02 Å
H ×1 at 0.9550 0.3897 0.8048; neighbours 1 C at 1.09 Å
H ×1 at 0.1087 0.5336 0.8094; neighbours 1 C at 1.09 Å
H ×1 at 0.8758 0.4811 0.6267; neighbours 1 N at 1.03 Å
H ×1 at 0.0184 0.6145 0.6306; neighbours 1 N at 1.03 Å
H ×1 at 0.8736 0.6290 0.7205; neighbours 1 N at 1.02 Å
H ×1 at 0.4902 0.0164 0.8378; neighbours 1 C at 1.09 Å
H ×1 at 0.6633 0.9850 0.7582; neighbours 1 C at 1.09 Å
H ×1 at 0.3394 0.0145 0.6673; neighbours 1 N at 1.03 Å
H ×1 at 0.5007 0.9846 0.5938; neighbours 1 N at 1.03 Å
H ×1 at 0.4774 0.1522 0.6675; neighbours 1 N at 1.03 Å
H ×1 at 0.1109 0.3750 0.7078; neighbours 1 C at 1.09 Å
H ×1 at 0.8713 0.3958 0.2286; neighbours 1 C at 1.09 Å
H ×1 at 0.4221 0.9314 0.3055; neighbours 1 C at 1.09 Å
H ×1 at 0.5143 0.8365 0.7582; neighbours 1 C at 1.09 Å
C ×1 at 0.5377 0.9623 0.7625; neighbours 3 H at 1.09 Å, 1 N at 1.48 Å
C ×1 at 0.9593 0.4789 0.2616; neighbours 3 H at 1.09 Å, 1 N at 1.49 Å
C ×1 at 0.0370 0.4550 0.7562; neighbours 3 H at 1.09 Å, 1 N at 1.49 Å
C ×1 at 0.4629 0.0270 0.2566; neighbours 3 H at 1.09 Å, 1 N at 1.49 Å
I ×1 at 0.0336 0.9880 0.7387; neighbours 1 Ge at 2.73 Å
I ×1 at 0.4835 0.5351 0.2359; neighbours 1 Ge at 2.72 Å
I ×1 at 0.9767 0.9763 0.2375; neighbours 1 Ge at 2.74 Å
I ×1 at 0.5175 0.4557 0.7368; neighbours 1 Ge at 2.72 Å
I ×1 at 0.2552 0.2419 0.9947; neighbours 1 Ge at 2.74 Å
I ×1 at 0.7040 0.7707 0.4942; neighbours 1 Ge at 2.76 Å
I ×1 at 0.2699 0.7614 0.9787; neighbours 1 Ge at 2.77 Å
I ×1 at 0.7616 0.2582 0.4816; neighbours 1 Ge at 2.76 Å
I ×1 at 0.7740 0.7173 0.9618; neighbours 1 Ge at 2.78 Å
I ×1 at 0.2400 0.2342 0.4706; neighbours 1 Ge at 2.73 Å
I ×1 at 0.7544 0.2449 0.9930; neighbours 1 Ge at 2.74 Å
I ×1 at 0.2270 0.7266 0.4877; neighbours 1 Ge at 2.75 Å
N ×1 at 0.4588 0.0329 0.6666; neighbours 3 H at 1.03 Å, 1 C at 1.48 Å
N ×1 at 0.0455 0.5428 0.1674; neighbours 3 H at 1.02 Å, 1 C at 1.49 Å
N ×1 at 0.9453 0.5512 0.6788; neighbours 3 H at 1.02 Å, 1 C at 1.49 Å
N ×1 at 0.5565 0.9591 0.1634; neighbours 3 H at 1.02 Å, 1 C at 1.49 Å
Volume 218.7 Å³ per formula unit, formation energy -381 kJ/mol

### CaMn4O8
Space group Cmc2_1 (No. 36), 52 atoms in the conventional cell
Cell: a = 5.653 Å, b = 11.374 Å, c = 9.174 Å
Ca ×4 at 0.5000 0.3676 0.5456; neighbours 7 O at 2.16–2.74 Å
Mn ×4 at 0.0000 0.1631 0.3661; neighbours 6 O at 1.86–1.93 Å
Mn ×4 at 0.5000 0.1539 0.3585; neighbours 6 O at 1.89–2.05 Å
Mn ×8 at 0.7483 0.8836 0.1490; neighbours 6 O at 1.90–2.49 Å, 1 Mn at 2.81 Å
O ×4 at 0.0000 0.2930 0.2314; neighbours 3 Mn at 1.90–1.93 Å, 1 Ca at 2.50 Å
O ×4 at 0.5000 0.3134 0.2547; neighbours 3 Mn at 1.90–2.05 Å, 1 Ca at 2.74 Å
O ×8 at 0.7578 0.9174 0.7608; neighbours 3 Mn at 1.89–2.49 Å, 1 Ca at 2.47 Å
O ×4 at 0.0000 0.9434 0.0276; neighbours 3 Mn at 1.91–1.93 Å, 1 Ca at 2.16 Å
O ×4 at 0.5000 0.9500 0.0262; neighbours 3 Mn at 1.94 Å
O ×8 at 0.7523 0.2684 0.9641; neighbours 3 Mn at 1.86–2.14 Å, 1 Ca at 2.22 Å
Volume 147.5 Å³ per formula unit, formation energy -2668 kJ/mol